Crystal structures (calculated, ±0.07 eV/atom)

K2NiAuF6
Space group I4/mmm (No. 139), 20 atoms in the conventional cell
Cell: a = 5.774 Å, c = 9.033 Å
K ×4 at 0.0000 0.5000 0.2500; neighbours 12 F at 2.90–3.04 Å
Ni ×2 at 0.5000 0.5000 0.5000; neighbours 6 F at 1.94–2.00 Å
Au ×2 at 0.0000 0.0000 0.5000; neighbours 4 F at 2.09 Å
F ×8 at 0.7445 0.2555 0.5000; neighbours 1 Ni at 2.00 Å, 1 Au at 2.09 Å, 4 K at 3.04 Å
F ×4 at 0.0000 0.0000 0.2148; neighbours 1 Ni at 1.94 Å, 4 K at 2.90 Å
Volume 150.6 Å³ per formula unit, formation energy -2.129 eV/atom

---

Mn5SbO12
Space group P1 (No. 1), 18 atoms in the conventional cell
Cell: a = 5.058 Å, b = 5.058 Å, c = 9.029 Å, α = 84.45 °, β = 79.53 °, γ = 60.73 °
Mn ×1 at 0.8333 0.3339 0.4996; neighbours 6 O at 1.92–1.94 Å
Mn ×1 at 0.6654 0.6651 1.0000; neighbours 6 O at 1.93–2.10 Å
Mn ×1 at 0.4997 0.0004 0.5004; neighbours 6 O at 1.92 Å
Mn ×1 at 0.3309 0.3305 1.0000; neighbours 6 O at 1.87–1.93 Å
Mn ×1 at 0.1668 0.6664 0.5001; neighbours 6 O at 1.92–1.94 Å
Sb ×1 at 0.0013 0.0010 0.9999; neighbours 6 O at 1.97–1.99 Å
O ×1 at 0.0675 0.3178 0.8828; neighbours 2 Mn at 1.87–2.10 Å, 1 Sb at 1.97 Å
O ×1 at 0.6237 0.3354 0.1084; neighbours 2 Mn at 1.93 Å, 1 Sb at 1.99 Å
O ×1 at 0.8000 0.6654 0.6038; neighbours 3 Mn at 1.92 Å
O ×1 at 0.5331 0.6687 0.3963; neighbours 3 Mn at 1.92 Å
O ×1 at 0.8664 0.0010 0.3959; neighbours 3 Mn at 1.92–1.94 Å
O ×1 at 0.6893 0.0071 0.8923; neighbours 2 Mn at 1.92–1.95 Å, 1 Sb at 1.99 Å
O ×1 at 0.2790 0.0281 0.1171; neighbours 2 Mn at 1.87–2.10 Å, 1 Sb at 1.97 Å
O ×1 at 0.1323 0.9991 0.6042; neighbours 3 Mn at 1.92 Å
O ×1 at 0.4677 0.3326 0.6033; neighbours 3 Mn at 1.92 Å
O ×1 at 0.2004 0.3350 0.3969; neighbours 3 Mn at 1.92 Å
O ×1 at 0.3718 0.6595 0.8915; neighbours 2 Mn at 1.93 Å, 1 Sb at 1.99 Å
O ×1 at 0.9716 0.6530 0.1076; neighbours 2 Mn at 1.92–1.95 Å, 1 Sb at 1.99 Å
Volume 198.1 Å³ per formula unit, formation energy -1.700 eV/atom

---

Sr2TlGa
Space group Amm2 (No. 38), 8 atoms in the conventional cell
Cell: a = 3.949 Å, b = 7.875 Å, c = 7.882 Å
Sr ×4 at 0.5000 0.7477 0.3746; neighbours 4 Tl at 3.41 Å, 4 Ga at 3.41 Å, 6 Sr at 3.90–3.97 Å
Tl ×2 at 0.0000 0.0000 0.6210; neighbours 8 Sr at 3.41 Å
Ga ×2 at 0.0000 0.0000 0.1279; neighbours 8 Sr at 3.41 Å
Volume 122.6 Å³ per formula unit, formation energy -0.442 eV/atom

---

MgCr2O6
Space group P1 (No. 1), 9 atoms in the conventional cell
Cell: a = 5.002 Å, b = 5.534 Å, c = 5.726 Å, α = 118.75 °, β = 95.81 °, γ = 90.83 °
Mg ×1 at 0.9971 0.6932 0.7761; neighbours 5 O at 1.97–2.12 Å
Cr ×1 at 0.2725 0.3597 0.1835; neighbours 4 O at 1.63–1.82 Å
Cr ×1 at 0.7473 0.2578 0.8166; neighbours 4 O at 1.63–1.83 Å
O ×1 at 0.1802 0.0372 0.0923; neighbours 1 Cr at 1.64 Å, 1 Mg at 2.01 Å
O ×1 at 0.7562 0.9237 0.6668; neighbours 1 Cr at 1.63 Å, 1 Mg at 2.03 Å
O ×1 at 0.0895 0.4236 0.9292; neighbours 2 Cr at 1.82 Å, 1 Mg at 2.10 Å
O ×1 at 0.6101 0.3892 0.1262; neighbours 2 Cr at 1.77 Å
O ×1 at 0.6505 0.4148 0.6479; neighbours 1 Cr at 1.63 Å, 1 Mg at 2.12 Å
O ×1 at 0.2071 0.6009 0.4740; neighbours 1 Cr at 1.63 Å, 1 Mg at 1.97 Å
Volume 137.9 Å³ per formula unit, formation energy -1.918 eV/atom

---

PrIO9
Space group P2_1/c (No. 14), 44 atoms in the conventional cell
Cell: a = 7.092 Å, b = 10.283 Å, c = 10.918 Å, β = 126.07 °
Pr ×4 at 0.7776 0.6007 0.0239; neighbours 9 O at 2.35–2.92 Å
I ×4 at 0.0777 0.8087 0.3161; neighbours 6 O at 1.81–1.93 Å
O ×4 at 0.3845 0.8811 0.4604; neighbours 1 I at 1.93 Å, 2 Pr at 2.45–2.58 Å
O ×4 at 0.2214 0.2832 0.3467; neighbours 1 I at 1.81 Å, 1 Pr at 2.35 Å
O ×4 at 0.6138 0.8246 0.8211; neighbours 1 O at 1.27 Å, 1 Pr at 2.92 Å
O ×4 at 0.1736 0.6873 0.2391; neighbours 1 I at 1.84 Å, 1 Pr at 2.54 Å
O ×4 at 0.4911 0.5251 0.7134; neighbours 1 O at 1.26 Å, 1 Pr at 2.85 Å
O ×4 at 0.3805 0.4334 0.6219; neighbours 2 O at 1.26 Å
O ×4 at 0.8692 0.1672 0.0610; neighbours 1 I at 1.86 Å
O ×4 at 0.0124 0.4040 0.0818; neighbours 1 I at 1.86 Å, 2 Pr at 2.36–2.45 Å
O ×4 at 0.1215 0.9662 0.2453; neighbours 1 I at 1.90 Å, 1 Pr at 2.58 Å
Volume 160.9 Å³ per formula unit, formation energy -0.594 eV/atom

---

Ce3Th
Space group I4/mmm (No. 139), 8 atoms in the conventional cell
Cell: a = 4.993 Å, c = 9.944 Å
Ce ×4 at 0.5000 0.0000 0.7500; neighbours 14 Ce at 3.52–4.99 Å, 4 Th at 3.52 Å
Ce ×2 at 0.5000 0.5000 0.0000; neighbours 12 Ce at 3.52–4.99 Å, 6 Th at 3.53–4.97 Å
Th ×2 at 0.0000 0.0000 0.0000; neighbours 14 Ce at 3.52–4.97 Å, 4 Th at 4.99 Å
Volume 123.9 Å³ per formula unit, formation energy -0.013 eV/atom
Same arrangement of atoms: DyU3

---

Y3Sb5O12
Space group I-43m (No. 217), 80 atoms in the conventional cell
Cell: a = 10.711 Å
Y ×12 at 0.0000 0.2500 0.5000; neighbours 8 O at 2.23–2.57 Å
Sb ×8 at 0.2582 0.7418 0.2582; neighbours 3 O at 2.00 Å
Sb ×12 at 0.5000 0.7814 0.5000; neighbours 4 O at 1.95–2.20 Å
O ×24 at 0.1045 0.6002 0.3998; neighbours 1 Sb at 1.95 Å, 2 Y at 2.23 Å
O ×24 at 0.3395 0.8605 0.1395; neighbours 2 Sb at 2.00–2.20 Å, 2 Y at 2.57 Å
Volume 307.2 Å³ per formula unit, formation energy -2.510 eV/atom
Same arrangement of atoms: Eu3Sb5O12, Ho3Sb5O12, Lu3Sb5O12, In3Sb5O12

---

Ti2VTe4
Space group Cm (No. 8), 14 atoms in the conventional cell
Cell: a = 14.169 Å, b = 3.820 Å, c = 6.919 Å, β = 118.51 °
Ti ×2 at 0.5012 0.5000 0.0023; neighbours 6 Te at 2.75–2.81 Å, 3 Ti at 3.10–3.82 Å, 1 V at 3.14 Å
Ti ×2 at 0.7483 0.5000 0.2927; neighbours 6 Te at 2.70–2.95 Å, 3 Ti at 3.10–3.82 Å, 2 V at 3.43 Å
V ×2 at 0.7502 0.0000 0.7070; neighbours 6 Te at 2.70–2.89 Å, 3 Ti at 3.14–3.43 Å, 2 V at 3.82 Å
Te ×2 at 0.6088 0.5000 0.4548; neighbours 2 Ti at 2.70–2.75 Å, 2 V at 2.71 Å
Te ×2 at 0.8916 0.0000 0.5498; neighbours 1 V at 2.70 Å, 3 Ti at 2.74–2.75 Å
Te ×2 at 0.8645 0.5000 0.0354; neighbours 3 Ti at 2.81–2.95 Å, 2 V at 2.81 Å
Te ×2 at 0.6352 0.0000 0.9581; neighbours 4 Ti at 2.81–2.83 Å, 1 V at 2.89 Å
Volume 164.5 Å³ per formula unit, formation energy -0.731 eV/atom